## Relaxed crystal structures (calculated, from a machine-learned potential, ±0.05 eV/atom)

Ni10SnP3
Space group P-3m1 (No. 164), 42 atoms in the conventional cell
Cell: a = 7.652 Å, c = 9.522 Å
Ni ×2 at 0.0000 0.0000 0.1201; neighbours 3 P at 2.28 Å, 10 Ni at 2.29–2.83 Å
Ni ×6 at 0.0000 0.3384 0.0000; neighbours 2 P at 2.23 Å, 9 Ni at 2.47–2.83 Å, 2 Sn at 2.86 Å
Ni ×6 at 0.1872 0.8128 0.5709; neighbours 3 P at 2.19–2.29 Å, 8 Ni at 2.51–2.83 Å, 1 Sn at 2.57 Å
Ni ×6 at 0.1393 0.8607 0.2982; neighbours 2 P at 2.28 Å, 7 Ni at 2.49–2.76 Å, 2 Sn at 2.66–2.98 Å
Ni ×6 at 0.4903 0.5097 0.7405; neighbours 3 P at 2.26–2.29 Å, 8 Ni at 2.49–2.77 Å, 1 Sn at 2.60 Å
Ni ×2 at 0.6667 0.3333 0.5961; neighbours 3 P at 2.39 Å, 9 Ni at 2.51–2.76 Å, 1 Sn at 2.51 Å
Ni ×2 at 0.6667 0.3333 0.1157; neighbours 3 P at 2.35 Å, 1 Sn at 2.43 Å, 9 Ni at 2.49–2.76 Å
Sn ×2 at 0.6667 0.3333 0.8602; neighbours 14 Ni at 2.43–2.98 Å
Sn ×1 at 0.0000 0.0000 0.5000; neighbours 12 Ni at 2.57–2.66 Å
P ×6 at 0.8356 0.1644 0.1910; neighbours 9 Ni at 2.23–2.35 Å
P ×3 at 0.5000 0.5000 0.5000; neighbours 8 Ni at 2.19–2.39 Å
Volume 161.0 Å³ per formula unit, formation energy -0.474 eV/atom

---

SrNi10P6
Space group Cmce (No. 64), 68 atoms in the conventional cell
Cell: a = 6.428 Å, b = 15.974 Å, c = 8.687 Å
Sr ×4 at 0.5000 0.0000 0.0000; neighbours 12 P at 3.19–3.70 Å, 16 Ni at 3.38–3.78 Å
Ni ×8 at 0.0000 0.2920 0.7935; neighbours 4 P at 2.32–2.43 Å, 9 Ni at 2.53–3.07 Å, 1 Sr at 3.78 Å
Ni ×8 at 0.7500 0.3359 0.2500; neighbours 4 P at 2.25–2.33 Å, 4 Ni at 2.46–2.63 Å, 2 Sr at 3.76 Å
Ni ×8 at 0.5000 0.0443 0.3804; neighbours 4 P at 2.16–2.28 Å, 4 Ni at 2.51–3.02 Å, 3 Sr at 3.38–3.45 Å
Ni ×16 at 0.3010 0.3260 0.9700; neighbours 4 P at 2.20–2.32 Å, 7 Ni at 2.46–3.07 Å, 1 Sr at 3.40 Å
P ×8 at 0.7500 0.1063 0.2500; neighbours 6 Ni at 2.20–2.32 Å, 2 Sr at 3.19 Å
P ×8 at 0.0000 0.0910 0.8714; neighbours 6 Ni at 2.16–2.30 Å, 3 Sr at 3.54–3.70 Å
P ×8 at 0.0000 0.2072 0.5727; neighbours 8 Ni at 2.20–2.43 Å, 1 Sr at 3.37 Å
Volume 223.0 Å³ per formula unit, formation energy -0.653 eV/atom

---

SrNi2P4
Space group Fddd (No. 70), 56 atoms in the conventional cell, origin choice 2
Cell: a = 5.179 Å, b = 9.551 Å, c = 18.867 Å
Sr ×8 at 0.8750 0.3750 0.8750; neighbours 12 P at 3.12–3.61 Å, 8 Ni at 3.43–3.67 Å
Ni ×16 at 0.3750 0.3750 0.9943; neighbours 4 P at 2.20 Å, 2 Ni at 2.72 Å, 4 Sr at 3.43–3.67 Å
P ×32 at 0.8134 0.0685 0.9315; neighbours 2 Ni at 2.20 Å, 2 P at 2.22 Å, 3 Sr at 3.12–3.61 Å
Volume 116.7 Å³ per formula unit, formation energy -0.686 eV/atom

---

Ta5Ni4P4
Space group I4/m (No. 87), 26 atoms in the conventional cell
Cell: a = 9.882 Å, c = 3.503 Å
Ta ×8 at 0.8694 0.1955 0.0000; neighbours 5 P at 2.56–2.69 Å, 4 Ni at 2.78–2.88 Å, 8 Ta at 2.91–3.50 Å
Ta ×2 at 0.5000 0.5000 0.0000; neighbours 4 P at 2.61 Å, 10 Ta at 2.91–3.50 Å
Ni ×8 at 0.1100 0.5866 0.5000; neighbours 3 P at 2.20–2.25 Å, 5 Ni at 2.63–2.77 Å, 4 Ta at 2.78–2.88 Å
P ×8 at 0.7580 0.4439 0.0000; neighbours 3 Ni at 2.20–2.25 Å, 6 Ta at 2.56–2.69 Å
Volume 171.0 Å³ per formula unit, formation energy -0.865 eV/atom